# Lowest-energy products of mixtures of solids, 0 K (calculated)

3 SnCl4 + 4 Ac = 3 Sn + 4 AcCl3   −2793 ± 40 kJ/mol
CaI2 + Nd: no products of lower energy found
2 SbF3 + PtF4 = Pt + 2 SbF5   −223 ± 20 kJ/mol
PdSe + HfSe2: no products of lower energy found
SbCl5 + 2 MoCl4 = 2 MoCl5 + SbCl3   −16 ± 11 kJ/mol
PdF2 + Zn = Pd + ZnF2   −412 ± 8 kJ/mol
Na2Se + Sm2Se3 = 2 NaSmSe2   −87 ± 20 kJ/mol
SrSe + Ni: no products of lower energy found
CoF2 + Pb: no products of lower energy found
BeBr2 + MnBr2: no products of lower energy found

2 LuI3 + 3 Sm = 2 Lu + 3 SmI2   -486 ± 20 kJ/mol
PdBr2 + YbBr3: no products of lower energy found